Relaxed crystal structure (calculated, from a machine-learned potential, ±0.03 eV/atom)

FeV2O4
Space group I4_1/amd (No. 141), 28 atoms in the conventional cell, origin choice 2
Cell: a = 5.978 Å, c = 8.374 Å
V ×8 at 0.0000 0.5000 0.5000; neighbours 6 O at 2.02 Å
Fe ×4 at 0.5000 0.7500 0.3750; neighbours 4 O at 1.99 Å
O ×16 at 0.2261 0.2500 0.4903; neighbours 1 Fe at 1.99 Å, 3 V at 2.02 Å
Volume 74.8 Å³ per formula unit, formation energy -2.258 eV/atom